## Crystal structure (computed, ±0.03 eV/atom)

Cr2VO4
Space group Fd-3m (No. 227), 56 atoms in the conventional cell, origin choice 2
Cell: a = 8.388 Å
V ×8 at 0.1250 0.6250 0.6250
Cr ×16 at 0.0000 0.2500 0.7500
O ×32 at 0.2377 0.0123 0.5123
Volume 73.8 Å³ per formula unit, formation energy -2.214 eV/atom